# Crystal structures (calculated, machine-learned potential, ±0.05 eV/atom)

### NdO2
Space group C2/m (No. 12), 12 atoms in the conventional cell
Cell: a = 6.607 Å, b = 4.004 Å, c = 6.472 Å, β = 98.17 °
Nd ×4 at 0.7988 0.0000 0.2692; neighbours 8 O at 2.33–2.62 Å
O ×4 at 0.8476 0.0000 0.6400; neighbours 4 Nd at 2.33–2.38 Å
O ×4 at 0.5769 0.0000 0.9255; neighbours 1 O at 1.50 Å, 4 Nd at 2.48–2.62 Å
Volume 42.4 Å³ per formula unit, formation energy -3.199 eV/atom

---

### OsAu3
Space group I4/mmm (No. 139), 8 atoms in the conventional cell
Cell: a = 4.091 Å, c = 7.722 Å
Os ×2 at 0.0000 0.0000 0.0000; neighbours 12 Au at 2.81–2.89 Å
Au ×4 at 0.0000 0.5000 0.2500; neighbours 8 Au at 2.81–2.89 Å, 4 Os at 2.81 Å
Au ×2 at 0.5000 0.5000 0.0000; neighbours 8 Au at 2.81 Å, 4 Os at 2.89 Å
Volume 64.6 Å³ per formula unit, formation energy 0.626 eV/atom